Relaxed crystal structures (calculated, ±0.03 eV/atom)

InO
Space group P-6m2 (No. 187), 4 atoms in the conventional cell
Cell: a = 3.390 Å, c = 12.966 Å
In ×2 at 0.3333 0.6667 0.6078; neighbours 3 O at 2.10 Å, 1 In at 2.79 Å
O ×2 at 0.6667 0.3333 0.6665; neighbours 3 In at 2.10 Å
Volume 64.5 Å³ per formula unit, formation energy -1.257 eV/atom

In2O3
Space group Pbca (No. 61), 40 atoms in the conventional cell
Cell: a = 5.474 Å, b = 5.657 Å, c = 15.830 Å
In ×8 at 0.5001 0.2965 0.0706; neighbours 6 O at 2.09–2.26 Å
In ×8 at 0.4975 0.2425 0.3181; neighbours 6 O at 2.13–2.26 Å
O ×8 at 0.8591 0.3778 0.2982; neighbours 4 In at 2.13–2.26 Å
O ×8 at 0.7058 0.0239 0.1248; neighbours 4 In at 2.09–2.23 Å
O ×8 at 0.6467 0.1585 0.4476; neighbours 4 In at 2.11–2.26 Å
Volume 61.3 Å³ per formula unit, formation energy -1.898 eV/atom